# Crystal structures (calculated, ±0.7 kcal/mol per atom)

### K10MnZr3Mo12O48
Space group R32 (No. 155), 222 atoms in the conventional cell
Cell: a = 10.549 Å, c = 37.402 Å
K ×6; neighbours 9 O at 2.74–3.27 Å
K ×6; neighbours 9 O at 2.84–2.99 Å
K ×9; neighbours 12 O at 2.73–3.44 Å
K ×9; neighbours 12 O at 2.77–3.38 Å
Zr ×3; neighbours 6 O at 2.08 Å
Zr ×6; neighbours 6 O at 2.03–2.13 Å
Mn ×3; neighbours 6 O at 2.14 Å
Mo ×18; neighbours 4 O at 1.72–1.83 Å
Mo ×18; neighbours 4 O at 1.73–1.83 Å
O ×18; neighbours 1 Mo at 1.83 Å, 1 Zr at 2.03 Å, 2 K at 3.43 Å
O ×18; neighbours 1 Mo at 1.79 Å, 1 Zr at 2.13 Å, 2 K at 3.37–3.38 Å
O ×18; neighbours 1 Mo at 1.83 Å, 1 Zr at 2.08 Å, 2 K at 3.07–3.27 Å
O ×18; neighbours 1 Mo at 1.73 Å, 3 K at 2.84–3.36 Å
O ×18; neighbours 1 Mo at 1.73 Å, 2 K at 2.77–2.92 Å
O ×18; neighbours 1 Mo at 1.72 Å, 2 K at 2.73–2.91 Å
O ×18; neighbours 1 Mo at 1.74 Å, 3 K at 2.74–3.17 Å
O ×18; neighbours 1 Mo at 1.77 Å, 1 Mn at 2.14 Å, 2 K at 2.96–2.99 Å
Volume 1201.4 Å³ per formula unit, formation energy −3987 kcal/mol

### LiSrLa3MnO8
Space group Cmcm (No. 63), 56 atoms in the conventional cell
Cell: a = 5.335 Å, b = 12.618 Å, c = 10.723 Å
Sr ×4; neighbours 9 O at 2.56–2.90 Å
Li ×4; neighbours 6 O at 1.94–2.29 Å
La ×4; neighbours 9 O at 2.55–2.68 Å
La ×8; neighbours 9 O at 2.30–2.73 Å
Mn ×4; neighbours 6 O at 1.85–2.02 Å
O ×4; neighbours 1 Mn at 2.02 Å, 1 Sr at 2.56 Å, 4 La at 2.68–2.71 Å
O ×4; neighbours 1 Mn at 2.00 Å, 3 La at 2.57–2.68 Å, 2 Sr at 2.68 Å
O ×8; neighbours 1 Li at 2.29 Å, 4 La at 2.30–2.73 Å, 1 Sr at 2.90 Å
O ×16; neighbours 1 Mn at 1.85 Å, 1 Li at 1.94 Å, 3 La at 2.55–2.57 Å, 1 Sr at 2.59 Å
Volume 180.5 Å³ per formula unit, formation energy −1030 kcal/mol

### Pb5V3ClO12
Space group P6_3/m (No. 176), 42 atoms in the conventional cell
Cell: a = 10.297 Å, c = 7.247 Å
V ×6; neighbours 4 O at 1.71–1.74 Å
Pb ×4; neighbours 9 O at 2.46–2.95 Å
Pb ×6; neighbours 5 O at 2.32–2.61 Å, 2 Cl at 3.13 Å
Cl ×2; neighbours 6 Pb at 3.13 Å
O ×12; neighbours 1 V at 1.71 Å, 3 Pb at 2.56–2.95 Å
O ×6; neighbours 1 V at 1.74 Å, 3 Pb at 2.32–2.71 Å
O ×6; neighbours 1 V at 1.72 Å, 2 Pb at 2.46 Å
Volume 332.8 Å³ per formula unit, formation energy −914 kcal/mol
Same arrangement of atoms: Pb5As3ClO12, Pb5As3BrO12, Pb5P3BrO12, Pb5P3ClO12

### Na5Bi2As5O18
Space group P-1 (No. 2), 60 atoms in the conventional cell
Cell: a = 6.998 Å, b = 9.995 Å, c = 12.076 Å, α = 97.75 °, β = 92.09 °, γ = 90.55 °
Na ×2; neighbours 6 O at 2.25–2.59 Å
Na ×2; neighbours 6 O at 2.19–2.85 Å
Na ×2; neighbours 6 O at 2.31–2.67 Å
Na ×2; neighbours 6 O at 2.28–2.73 Å
Na ×2; neighbours 6 O at 2.33–3.04 Å
Bi ×2; neighbours 6 O at 2.17–2.54 Å
Bi ×2; neighbours 6 O at 2.26–2.48 Å
As ×2; neighbours 4 O at 1.65–1.78 Å
As ×2; neighbours 4 O at 1.65–1.75 Å
As ×2; neighbours 4 O at 1.65–1.74 Å
As ×2; neighbours 4 O at 1.68–1.70 Å
As ×2; neighbours 4 O at 1.65–1.75 Å
O ×2; neighbours 1 As at 1.68 Å, 1 Bi at 2.26 Å, 1 Na at 2.33 Å
O ×2; neighbours 1 As at 1.65 Å, 3 Na at 2.38–2.59 Å
O ×2; neighbours 1 As at 1.65 Å, 3 Na at 2.34–2.44 Å
O ×2; neighbours 1 As at 1.70 Å, 1 Bi at 2.26 Å, 2 Na at 2.51–2.67 Å
O ×2; neighbours 2 As at 1.74–1.78 Å
O ×2; neighbours 1 As at 1.66 Å, 1 Bi at 2.17 Å
O ×2; neighbours 1 As at 1.68 Å, 2 Na at 2.33–2.47 Å, 1 Bi at 2.54 Å
O ×2; neighbours 1 As at 1.67 Å, 1 Na at 2.41 Å, 1 Bi at 2.54 Å
O ×2; neighbours 1 As at 1.65 Å, 3 Na at 2.25–2.38 Å
O ×2; neighbours 1 As at 1.69 Å, 1 Bi at 2.33 Å, 2 Na at 2.42–2.73 Å
O ×2; neighbours 1 As at 1.65 Å, 3 Na at 2.19–3.04 Å
O ×2; neighbours 1 As at 1.65 Å, 2 Na at 2.34–2.40 Å, 1 Bi at 2.48 Å
O ×2; neighbours 1 As at 1.67 Å, 1 Bi at 2.29 Å, 1 Na at 2.42 Å
O ×2; neighbours 1 As at 1.68 Å, 1 Na at 2.27 Å, 1 Bi at 2.36 Å
O ×2; neighbours 1 As at 1.70 Å, 1 Bi at 2.27 Å, 2 Na at 2.48–2.85 Å
O ×2; neighbours 1 As at 1.68 Å, 1 Na at 2.28 Å, 1 Bi at 2.36 Å
O ×2; neighbours 2 As at 1.75 Å, 1 Na at 2.52 Å
O ×2; neighbours 1 As at 1.67 Å, 1 Bi at 2.42 Å, 2 Na at 2.44–2.49 Å
Volume 418.2 Å³ per formula unit, formation energy −1186 kcal/mol

### Na3GeCPO7
Space group P-1 (No. 2), 26 atoms in the conventional cell
Cell: a = 5.460 Å, b = 7.208 Å, c = 8.992 Å, α = 89.50 °, β = 84.69 °, γ = 87.51 °
Na ×2; neighbours 5 O at 2.32–2.64 Å
Na ×2; neighbours 5 O at 2.28–2.88 Å
Na ×2; neighbours 5 O at 2.21–2.66 Å
Ge ×2; neighbours 3 O at 1.93–1.95 Å
P ×2; neighbours 4 O at 1.50–1.59 Å
C ×2; neighbours 3 O at 1.26–1.34 Å
O ×2; neighbours 1 C at 1.26 Å, 3 Na at 2.33–2.39 Å
O ×2; neighbours 1 C at 1.34 Å, 1 Ge at 1.95 Å, 3 Na at 2.64–2.88 Å
O ×2; neighbours 1 C at 1.27 Å, 2 Na at 2.31 Å
O ×2; neighbours 1 P at 1.51 Å, 2 Na at 2.29–2.33 Å
O ×2; neighbours 1 P at 1.57 Å, 1 Ge at 1.95 Å, 1 Na at 2.30 Å
O ×2; neighbours 1 P at 1.50 Å, 2 Na at 2.21–2.28 Å
O ×2; neighbours 1 P at 1.59 Å, 1 Ge at 1.93 Å, 2 Na at 2.41–2.47 Å
Volume 176.0 Å³ per formula unit, formation energy −624 kcal/mol

### Li3VF6
Space group C2/c (No. 15), 40 atoms in the conventional cell
Cell: a = 8.970 Å, b = 8.549 Å, c = 5.525 Å, β = 95.96 °
Li ×4; neighbours 6 F at 1.93–2.17 Å
Li ×8; neighbours 4 F at 1.82–1.97 Å
V ×4; neighbours 6 F at 1.90–1.99 Å
F ×8; neighbours 2 Li at 1.82–2.17 Å, 1 V at 1.90 Å
F ×8; neighbours 1 V at 1.90 Å, 2 Li at 1.93–2.03 Å
F ×8; neighbours 3 Li at 1.89–1.97 Å, 1 V at 1.99 Å
Volume 105.3 Å³ per formula unit, formation energy −737 kcal/mol